# Relaxed crystal structure (calculated, machine-learned potential, ±0.05 eV/atom)

### Nd2NiSi3
Space group P-6m2 (No. 187), 6 atoms in the conventional cell
Cell: a = 4.036 Å, c = 8.271 Å
Nd ×2 at 0.3333 0.6667 0.2435
Si ×1 at 0.6667 0.3333 0.5000
Si ×1 at 0.0000 0.0000 0.0000
Si ×1 at 0.0000 0.0000 0.5000
Ni ×1 at 0.6667 0.3333 0.0000
Volume 116.7 Å³ per formula unit, formation energy -0.736 eV/atom